## Li2Co2S3O12 polymorphs (computed, ±7 meV/atom)

a) C2/c, 212.6 Å³ per formula unit, relative energy 6 meV/atom
   Li: 5 O at 1.93–2.40 Å
   Co: 6 O at 2.02–2.18 Å
   S: 4 O at 1.44–1.51 Å
   O: 1 S at 1.44–1.51 Å, 0 to 2 Co at 2.02–2.18 Å, 0 to 2 Li at 1.93–2.40 Å
b) Pbca, 216.0 Å³ per formula unit, relative energy 0 meV/atom
   Li: 4 O at 1.91–2.02 Å
   Co: 6 O at 2.02–2.20 Å
   S: 4 O at 1.45–1.51 Å
   O: 1 S at 1.45–1.51 Å, 0 to 2 Li at 1.91–2.02 Å, 0 to 2 Co at 2.02–2.20 Å
c) Pbcn, 225.3 Å³ per formula unit, relative energy 4 meV/atom
   Li: 4 O at 1.90–1.94 Å
   Co: 6 O at 2.02–2.15 Å
   S: 4 O at 1.45–1.48 Å
   O: 1 S at 1.45–1.48 Å, 1 Co at 2.02–2.15 Å, 0 to 1 Li at 1.90–1.94 Å

---

## Li2Co2Si3O9 polymorphs (±10 kJ/mol)

A) Pnma, 175.6 Å³ per formula unit, relative energy 26.3 kJ/mol
   Li: 4 O at 1.97–2.12 Å
   Co: 4 O at 1.96–2.14 Å
   Si: 4 O at 1.60–1.65 Å
   O: 1 to 2 Si at 1.60–1.65 Å, 0 to 2 Co at 1.96–2.14 Å, 0 to 2 Li at 1.97–2.12 Å
B) P2_1/c, 198.1 Å³ per formula unit, relative energy 0.0 kJ/mol
   Li: 3 to 4 O at 1.86–2.42 Å
   Co: 4 O at 1.92–2.01 Å
   Si: 4 O at 1.59–1.67 Å
   O: 1 to 2 Si at 1.59–1.67 Å, 0 to 2 Co at 1.92–2.01 Å, 0 to 2 Li at 1.86–2.42 Å
C) Pnma, 203.3 Å³ per formula unit, relative energy 21.6 kJ/mol
   Li: 3 O at 1.87–2.15 Å
   Co: 4 O at 1.91–2.07 Å
   Si: 4 O at 1.60–1.65 Å
   O: 1 to 2 Si at 1.60–1.65 Å, 0 to 2 Co at 1.91–2.07 Å, 0 to 1 Li at 1.87–2.15 Å